## Relaxed crystal structures (computed, machine-learned potential, ±3 kJ/mol per atom)

### MgSnV4O12
Space group C2 (No. 5), 36 atoms in the conventional cell
Cell: a = 9.728 Å, b = 9.173 Å, c = 6.108 Å, β = 116.96 °
Mg ×2 at 0.0000 0.0597 0.0000; neighbours 6 O at 2.14–2.18 Å
V ×4 at 0.8538 0.4106 0.0295; neighbours 5 O at 1.62–2.15 Å
V ×4 at 0.8189 0.5858 0.5182; neighbours 4 O at 1.66–1.77 Å
Sn ×2 at 0.0000 0.9204 0.5000; neighbours 6 O at 2.00–2.10 Å
O ×4 at 0.6376 0.4410 0.8600; neighbours 1 V at 1.90 Å, 1 Sn at 2.00 Å, 1 Mg at 2.18 Å
O ×4 at 0.8724 0.2354 0.0487; neighbours 1 V at 1.62 Å, 1 Mg at 2.14 Å
O ×4 at 0.6223 0.5740 0.4001; neighbours 1 V at 1.71 Å, 1 Sn at 2.10 Å, 1 Mg at 2.18 Å
O ×4 at 0.9078 0.4722 0.7794; neighbours 3 V at 1.77–2.15 Å
O ×4 at 0.8558 0.5192 0.2977; neighbours 2 V at 1.66–1.91 Å
O ×4 at 0.8741 0.7624 0.5707; neighbours 1 V at 1.69 Å, 1 Sn at 2.07 Å
Volume 242.9 Å³ per formula unit, formation energy -4099 kJ/mol

---

### CS3
Space group P2_1/c (No. 14), 64 atoms in the conventional cell
Cell: a = 4.951 Å, b = 19.522 Å, c = 13.920 Å, β = 93.35 °
C ×4 at 0.9197 0.6557 0.5785; neighbours 3 S at 1.62–1.78 Å
C ×4 at 0.4400 0.5078 0.7253; neighbours 3 S at 1.62–1.78 Å
C ×4 at 0.9838 0.6088 0.9375; neighbours 3 S at 1.63–1.78 Å
C ×4 at 0.4440 0.7566 0.7871; neighbours 3 S at 1.63–1.77 Å
S ×4 at 0.1317 0.5841 0.5594; neighbours 1 C at 1.78 Å, 1 S at 2.08 Å
S ×4 at 0.7142 0.6740 0.4869; neighbours 1 C at 1.62 Å
S ×4 at 0.9501 0.6978 0.6892; neighbours 1 C at 1.74 Å, 1 S at 2.08 Å
S ×4 at 0.4525 0.5854 0.6624; neighbours 1 C at 1.75 Å, 1 S at 2.08 Å
S ×4 at 0.6687 0.4945 0.8272; neighbours 1 C at 1.78 Å, 1 S at 2.08 Å
S ×4 at 0.2391 0.4435 0.7023; neighbours 1 C at 1.62 Å
S ×4 at 0.2023 0.6806 0.9557; neighbours 1 C at 1.78 Å, 1 S at 2.07 Å
S ×4 at 0.8116 0.5912 0.0304; neighbours 1 C at 1.63 Å
S ×4 at 0.9793 0.5664 0.8269; neighbours 1 C at 1.75 Å, 1 S at 2.08 Å
S ×4 at 0.6395 0.7699 0.6862; neighbours 1 C at 1.77 Å, 1 S at 2.08 Å
S ×4 at 0.4852 0.6798 0.8515; neighbours 1 C at 1.75 Å, 1 S at 2.07 Å
S ×4 at 0.2441 0.8202 0.8082; neighbours 1 C at 1.63 Å
Volume 83.9 Å³ per formula unit, formation energy 142 kJ/mol

---

### Na4LaAlSiP2O12
Space group P1 (No. 1), 126 atoms in the conventional cell
Cell: a = 8.877 Å, b = 8.931 Å, c = 22.048 Å, α = 90.98 °, β = 90.46 °, γ = 118.74 °
Na: neighbours 4 to 9 O at 2.20–3.04 Å
La: neighbours 7 to 9 O at 2.24–3.17 Å
Al: neighbours 5 to 6 O at 1.72–2.14 Å
Si: neighbours 4 O at 1.60–1.66 Å
P: neighbours 4 O at 1.51–1.58 Å
O: neighbours 0 to 1 P at 1.51–1.58 Å, 0 to 1 Al at 1.72–2.14 Å, 1 to 4 Na at 2.20–3.04 Å, 0 to 1 Si at 1.60–1.66 Å, 0 to 2 La at 2.24–3.17 Å
Volume 255.4 Å³ per formula unit, formation energy -5854 kJ/mol